## Crystal structures of SiPb3 (calculated, ±7 meV/atom)

1) P2_1/m, 107.0 Å³ per formula unit, relative energy 0 meV/atom; a = 6.785 Å, b = 5.212 Å, c = 6.817 Å, β = 117.5 °
   Si (0.182, 0.250, 0.349): 5 Pb at 2.89–3.20 Å
   Pb (0.852, 0.750, 0.091): 1 Si at 2.89 Å, 7 Pb at 3.35–3.59 Å
   Pb (0.407, 0.750, 0.237): 1 Si at 2.91 Å, 7 Pb at 3.35–3.59 Å
   Pb (0.241, 0.750, 0.644): 3 Si at 2.89–3.20 Å, 6 Pb at 3.37–3.47 Å
2) I4/mmm, 106.8 Å³ per formula unit, relative energy 49 meV/atom; a = 4.755 Å, c = 9.447 Å
   Si (0.000, 0.000, 0.000): no near neighbours
   Pb (0.000, 0.500, 0.250): 8 Pb at 3.35 Å
   Pb (0.000, 0.000, 0.500): 8 Pb at 3.35 Å


## Crystal structures of SiS2

a) P2_1/c, 67.6 Å³ per formula unit, relative energy 0 meV/atom; a = 6.181 Å, b = 7.745 Å, c = 5.828 Å, β = 104.3 °
   Si: 4 S at 2.12 Å
   S: 2 Si at 2.12 Å

b) P2_1/c, 65.1 Å³ per formula unit, relative energy 5 meV/atom; a = 7.285 Å, b = 7.460 Å, c = 14.739 Å, β = 102.6 °
   Si: 4 S at 2.13 Å
   S: 2 Si at 2.13 Å

c) Ibam, 72.5 Å³ per formula unit, relative energy 3 meV/atom; a = 5.528 Å, b = 9.487 Å, c = 5.530 Å
   Si: 4 S at 2.13 Å
   S: 2 Si at 2.13 Å

d) I-42d, 64.0 Å³ per formula unit, relative energy 10 meV/atom; a = 5.411 Å, c = 8.737 Å
   Si: 4 S at 2.13 Å
   S: 2 Si at 2.13 Å


## Crystal structures of SiSn3 (±3 kJ/mol)

a) Pm-3m, 95.5 Å³ per formula unit, relative energy 64.9 kJ/mol
   Sn: 8 Sn at 3.23 Å
b) Fmm2, 95.9 Å³ per formula unit, relative energy 0.0 kJ/mol
   Si: 5 Sn at 2.70–2.83 Å
   Sn: 1 Si at 2.72 Å, 6 Sn at 2.95–3.40 Å
   Sn: 3 Si at 2.70–2.83 Å, 4 Sn at 3.07–3.40 Å